## Crystal structures (calculated, ±0.03 eV per atom)

Ba2Sr6MnTi7O24
Space group Cm (No. 8), 80 atoms in the conventional cell
Cell: a = 11.052 Å, b = 11.033 Å, c = 7.812 Å, β = 90.13 °
Ba ×4 at 0.4986 0.7481 0.2504; neighbours 12 O at 2.73–2.84 Å
Sr ×4 at 0.4968 0.7490 0.7549; neighbours 12 O at 2.67–2.85 Å
Sr ×2 at 0.2471 0.0000 0.7535; neighbours 12 O at 2.67–2.84 Å
Sr ×2 at 0.2451 0.0000 0.2533; neighbours 12 O at 2.69–2.86 Å
Sr ×2 at 0.7488 0.0000 0.7555; neighbours 12 O at 2.67–2.81 Å
Sr ×2 at 0.7507 0.0000 0.2505; neighbours 12 O at 2.73–2.80 Å
Ti ×4 at 0.7450 0.2502 0.0035; neighbours 6 O at 1.89–2.04 Å
Ti ×2 at 0.9953 0.0000 0.5106; neighbours 6 O at 1.88–2.10 Å
Ti ×4 at 0.7448 0.2494 0.5084; neighbours 6 O at 1.87–2.05 Å
Ti ×2 at 0.4947 0.0000 0.0044; neighbours 6 O at 1.88–2.02 Å
Ti ×2 at 0.4944 0.0000 0.5086; neighbours 6 O at 1.87–2.06 Å
Mn ×2 at 0.9978 0.0000 0.0012; neighbours 6 O at 1.88–1.96 Å
O ×4 at 0.1264 0.1224 0.9943; neighbours 1 Ti at 1.92 Å, 1 Mn at 1.96 Å, 3 Sr at 2.67–2.76 Å, 1 Ba at 2.82 Å
O ×4 at 0.3767 0.8753 0.9919; neighbours 2 Ti at 1.90–2.01 Å, 3 Sr at 2.67–2.86 Å, 1 Ba at 2.80 Å
O ×4 at 0.1287 0.1230 0.5012; neighbours 2 Ti at 1.90–2.01 Å, 3 Sr at 2.69–2.83 Å, 1 Ba at 2.79 Å
O ×4 at 0.3773 0.8755 0.5015; neighbours 2 Ti at 1.89–2.02 Å, 3 Sr at 2.76–2.80 Å, 1 Ba at 2.76 Å
O ×4 at 0.8782 0.8779 0.9930; neighbours 1 Mn at 1.89 Å, 1 Ti at 2.04 Å, 3 Sr at 2.67–2.80 Å, 1 Ba at 2.78 Å
O ×4 at 0.6284 0.1247 0.9934; neighbours 2 Ti at 1.89–2.02 Å, 3 Sr at 2.67–2.78 Å, 1 Ba at 2.84 Å
O ×4 at 0.3775 0.3755 0.5026; neighbours 2 Ti at 1.89–2.01 Å, 3 Sr at 2.74–2.80 Å, 1 Ba at 2.75 Å
O ×4 at 0.6297 0.1240 0.4998; neighbours 2 Ti at 1.88–2.03 Å, 3 Sr at 2.73–2.85 Å, 1 Ba at 2.81 Å
O ×2 at 0.0026 0.0000 0.7510; neighbours 1 Ti at 1.88 Å, 1 Mn at 1.96 Å, 4 Sr at 2.70–2.81 Å
O ×4 at 0.2527 0.7499 0.7479; neighbours 2 Ti at 1.87–2.00 Å, 4 Sr at 2.70–2.83 Å
O ×2 at 0.0014 0.0000 0.2416; neighbours 1 Mn at 1.88 Å, 1 Ti at 2.10 Å, 2 Sr at 2.69–2.77 Å, 2 Ba at 2.74 Å
O ×4 at 0.2519 0.7504 0.2458; neighbours 2 Ti at 1.89–2.05 Å, 2 Ba at 2.73–2.80 Å, 2 Sr at 2.76 Å
O ×2 at 0.5043 0.0000 0.7471; neighbours 2 Ti at 1.87–2.01 Å, 4 Sr at 2.70–2.84 Å
O ×2 at 0.5029 0.0000 0.2452; neighbours 2 Ti at 1.88–2.06 Å, 2 Sr at 2.74–2.85 Å, 2 Ba at 2.78 Å
Volume 476.3 Å³ per formula unit, formation energy −133.93 eV per formula unit

Li2CrP2O8
Space group P2_1/c (No. 14), 52 atoms in the conventional cell
Cell: a = 7.294 Å, b = 12.381 Å, c = 6.148 Å, β = 97.13 °
Li ×4 at 0.9820 0.7301 0.9348; neighbours 5 O at 1.96–2.29 Å
Li ×4 at 0.4375 0.3824 0.5408; neighbours 5 O at 1.95–2.25 Å
Cr ×4 at 0.7649 0.0734 0.7495; neighbours 6 O at 1.67–2.13 Å
P ×4 at 0.8363 0.4724 0.7621; neighbours 4 O at 1.51–1.58 Å
P ×4 at 0.6390 0.6427 0.9668; neighbours 4 O at 1.49–1.63 Å
O ×4 at 0.9648 0.9679 0.7809; neighbours 1 P at 1.51 Å, 1 Cr at 1.95 Å
O ×4 at 0.8935 0.1811 0.8274; neighbours 1 Cr at 1.67 Å, 2 Li at 1.96–2.04 Å
O ×4 at 0.8056 0.5906 0.8483; neighbours 2 P at 1.58–1.63 Å, 1 Li at 2.18 Å
O ×4 at 0.7009 0.4591 0.5528; neighbours 1 P at 1.53 Å, 1 Cr at 2.02 Å, 2 Li at 2.14–2.25 Å
O ×4 at 0.7980 0.3946 0.9410; neighbours 1 P at 1.51 Å, 1 Cr at 1.98 Å, 1 Li at 2.29 Å
O ×4 at 0.7138 0.7466 0.5153; neighbours 1 P at 1.49 Å, 2 Li at 1.95–2.10 Å
O ×4 at 0.6143 0.9290 0.6602; neighbours 1 P at 1.51 Å, 1 Li at 2.01 Å, 1 Cr at 2.13 Å
O ×4 at 0.5266 0.1409 0.7122; neighbours 1 P at 1.53 Å, 1 Cr at 1.92 Å, 1 Li at 2.22 Å
Volume 137.7 Å³ per formula unit, formation energy −31.53 eV per formula unit